# Lowest-energy products of mixtures of solids, 0 K (computed)

CaSe + Hf: no products of lower energy found
2 Sb2Se3 + 3 Ti → 4 Sb + 3 TiSe2   -8.28 ± 0.5 eV


# CaSe polymorphs (±0.3 kcal/mol)

A) Fm-3m, 51.4 Å³ per formula unit, relative energy 0.0 kcal/mol; a = 5.904 Å
   Ca (0.000, 0.500, 0.500): 6 Se at 2.95 Å
   Se (0.000, 0.000, 0.500): 6 Ca at 2.95 Å
B) F-43m, 69.7 Å³ per formula unit, relative energy 15.7 kcal/mol; a = 6.533 Å
   Ca (0.500, 0.500, 0.500): 4 Se at 2.83 Å
   Se (0.750, 0.750, 0.250): 4 Ca at 2.83 Å


# CaX8Se12 (Cc), X = La, Ce, Pr, Nd and Sm (±0.7 kcal/mol per atom)

compound,a (Å),b (Å),c (Å),β (°),X–Se distance (Å),energy of formation (kcal/mol)
CaLa8Se12,12.727,12.727,14.895,115.3,3.03,-1102
CaCe8Se12,12.581,12.582,14.725,115.3,2.99,-1087
CaPr8Se12,12.509,12.512,14.645,115.3,2.97,-1080
CaNd8Se12,12.457,12.460,14.588,115.3,2.95,-1082
CaSm8Se12,12.413,12.418,14.544,115.3,2.93,-1086


# Solid-state reactions, energies at 0 K

CaSe + BaS -> CaS + BaSe
Formation energies (kcal/mol): CaSe -107; BaS -113; CaS -114; BaSe -110.
ΔE = 1×(-114) + 1×(-110) − 1×(-107) − 1×(-113) = -4 ± 3 kcal/mol

Li2Se + 2 KCl -> 2 LiCl + K2Se
Formation energies (kcal/mol): Li2Se -100.5; KCl -104.4; LiCl -98.0; K2Se -88.6.
ΔE = 2×(-98.0) + 1×(-88.6) − 1×(-100.5) − 2×(-104.4) ≈ 25 ± 5 kcal/mol

4 AgCl + HfTe2 -> 2 Ag2Te + HfCl4
Formation energies (kcal/mol): AgCl -30.5; HfTe2 -68.5; Ag2Te -7.9; HfCl4 -239.8.
ΔE = 2×(-7.9) + 1×(-239.8) − 4×(-30.5) − 1×(-68.5) ≈ -65 ± 8 kcal/mol

KI + RbF -> KF + RbI
Formation energies (kcal/mol): KI -79; RbF -133; KF -136; RbI -80.
ΔE = 1×(-136) + 1×(-80) − 1×(-79) − 1×(-133) = -4 ± 0.7 kcal/mol

Cs2Se + Ag2S -> Cs2S + Ag2Se
Formation energies (kcal/mol): Cs2Se -89; Ag2S -7; Cs2S -86; Ag2Se -10.
ΔE = 1×(-86) + 1×(-10) − 1×(-89) − 1×(-7) = 0 ± 4 kcal/mol

3 Li2S + 2 LaI3 -> 6 LiI + La2S3
Formation energies (kcal/mol): Li2S -106.9; LaI3 -160.9; LiI -65.0; La2S3 -287.1.
ΔE = 6×(-65.0) + 1×(-287.1) − 3×(-106.9) − 2×(-160.9) ≈ -35 ± 9 kcal/mol

4 YCl3 + 3 HfBr4 -> 4 YBr3 + 3 HfCl4
Formation energies (kcal/mol): YCl3 -243.3; HfBr4 -169.4; YBr3 -199.3; HfCl4 -239.8.
ΔE = 4×(-199.3) + 3×(-239.8) − 4×(-243.3) − 3×(-169.4) ≈ -35 ± 5 kcal/mol

3 ZnO + 2 LuBr3 -> 3 ZnBr2 + Lu2O3
Formation energies (kcal/mol): ZnO -84.2; LuBr3 -183.6; ZnBr2 -76.6; Lu2O3 -458.3.
ΔE = 3×(-76.6) + 1×(-458.3) − 3×(-84.2) − 2×(-183.6) ≈ -68 ± 5 kcal/mol

2 NaCl + BaBr2 -> 2 NaBr + BaCl2
Formation energies (kcal/mol): NaCl -98.7; BaBr2 -178.6; NaBr -84.9; BaCl2 -206.8.
ΔE = 2×(-84.9) + 1×(-206.8) − 2×(-98.7) − 1×(-178.6) ≈ -1 ± 1.2 kcal/mol

Sr3N2 + 3 ZnI2 -> 3 SrI2 + Zn3N2
Formation energies (kcal/mol): Sr3N2 -68.3; ZnI2 -51.9; SrI2 -135.7; Zn3N2 -5.5.
ΔE = 3×(-135.7) + 1×(-5.5) − 1×(-68.3) − 3×(-51.9) ≈ -189 ± 11 kcal/mol


3 CaSe + 2 YI3 → 3 CaI2 + Y2Se3   -0.71 ± 0.4 eV
3 ZnI2 + 2 LuBr3 → 3 ZnBr2 + 2 LuI3   1.15 ± 0.12 eV
Li2S + SrBr2 → 2 LiBr + SrS   -0.12 ± 0.14 eV
Al2Se3 + 2 NdF3 → 2 AlF3 + Nd2Se3   -1.94 ± 0.4 eV


# Coordination of Ca by Se alone, 33 crystal sites

| neighbours | share |
| --- | --- |
| 4 | 33% |
| 6 | 30% |
| 8 | 30% |
| 7 | 6% |


# Lowest-energy products of mixtures of solids, 0 K

CaSe + ReSe2: no products of lower energy found
2 RhCl3 + 3 Ni → 2 Rh + 3 NiCl2   -319 ± 20 kJ/mol
Lu2O3 + Nb2O5 → 2 LuNbO4   -157 ± 19 kJ/mol
2 GeS2 + Na2S → Na2Ge2S5   -100 ± 20 kJ/mol
Dy2Te3 + In: no products of lower energy found
4 TlF + Th → 4 Tl + ThF4   -811 ± 17 kJ/mol


# Solid-state reactions, energies at 0 K

3 CaSe + Lu2Te3 = 3 CaTe + Lu2Se3
Formation energies (kJ/mol): CaSe -446.6; Lu2Te3 -761.1; CaTe -365.5; Lu2Se3 -1022.5.
ΔE = 3×(-365.5) + 1×(-1022.5) − 3×(-446.6) − 1×(-761.1) ≈ -18 ± 30 kJ/mol

6 AgBr + Al2Se3 = 3 Ag2Se + 2 AlBr3
Formation energies (kJ/mol): AgBr -93.9; Al2Se3 -508.5; Ag2Se -41.4; AlBr3 -497.3.
ΔE = 3×(-41.4) + 2×(-497.3) − 6×(-93.9) − 1×(-508.5) ≈ -47 ± 50 kJ/mol

2 Ag3N + Al2O3 = 3 Ag2O + 2 AlN
Formation energies (kJ/mol): Ag3N 318.7; Al2O3 -1684.9; Ag2O -34.8; AlN -314.6.
ΔE = 3×(-34.8) + 2×(-314.6) − 2×(318.7) − 1×(-1684.9) ≈ 314 ± 40 kJ/mol


# SeCl4 polymorphs (±0.8 kcal/mol)

A) P-43n, 133.5 Å³ per formula unit, relative energy 0.4 kcal/mol
   Se: 3 Cl at 2.16 Å
   Cl: 0 to 1 Se at 2.16 Å
B) C2/c, 129.2 Å³ per formula unit, relative energy 0.0 kcal/mol
   Se: 3 Cl at 2.16–2.20 Å
   Cl: 0 to 1 Se at 2.16–2.20 Å


# N3SeS4Cl5 polymorphs (±7 meV/atom)

A) P2_1/c, 289.0 Å³ per formula unit, energy above the lowest 0 meV/atom; a = 8.389 Å, b = 17.679 Å, c = 8.063 Å, β = 104.8 °
   Se: 5 Cl at 2.19–2.65 Å
   S: 1 to 2 N at 1.54–1.57 Å, 0 to 1 S at 2.08 Å
   N: 2 S at 1.54–1.57 Å
   Cl: 1 Se at 2.19–2.65 Å
B) P2_12_12_1, 284.8 Å³ per formula unit, energy above the lowest 1 meV/atom; a = 7.164 Å, b = 9.742 Å, c = 16.325 Å
   Se: 5 Cl at 2.20–2.61 Å
   S: 1 to 2 N at 1.55–1.57 Å, 0 to 1 S at 2.08 Å
   N: 2 S at 1.55–1.57 Å
   Cl: 1 Se at 2.20–2.61 Å